## Crystal structures (calculated, machine-learned potential, ±0.7 kcal/mol per atom)

EuS
Space group Fm-3m (No. 225), 8 atoms in the conventional cell
Cell: a = 5.926 Å
Eu ×4 at 0.0000 0.5000 0.5000
S ×4 at 0.0000 0.0000 0.5000
Volume 52.0 Å³ per formula unit, formation energy -114 kcal/mol
Same arrangement of atoms: SrSe, FeO, MgO, VO

EuS3
Space group Cm (No. 8), 8 atoms in the conventional cell
Cell: a = 5.122 Å, b = 5.122 Å, c = 7.059 Å, β = 110.96 °
Eu ×2 at 0.9425 0.0000 0.8871
S ×4 at 0.5207 0.7503 0.5389
S ×2 at 0.5155 0.0000 0.0352
Volume 86.5 Å³ per formula unit, formation energy -91 kcal/mol

EuS
Space group Pm-3m (No. 221), 2 atoms in the conventional cell
Cell: a = 3.585 Å
Eu ×1 at 0.5000 0.5000 0.5000
S ×1 at 0.0000 0.0000 0.0000
Volume 46.1 Å³ per formula unit, formation energy -101 kcal/mol
Same arrangement of atoms: ZnN

* * *

## Crystal structure (±0.03 eV/atom)

### Eu6Sb6S17
Space group P2_12_12_1 (No. 19), 116 atoms in the conventional cell
Cell: a = 8.194 Å, b = 15.139 Å, c = 22.565 Å
Eu ×4; neighbours 7 S at 2.96–3.07 Å
Eu ×4; neighbours 7 S at 2.93–3.17 Å
Eu ×4; neighbours 9 S at 2.95–3.62 Å
Eu ×4; neighbours 9 S at 2.98–3.35 Å
Eu ×4; neighbours 9 S at 2.96–3.19 Å
Eu ×4; neighbours 9 S at 2.97–3.17 Å
Sb ×4; neighbours 4 S at 2.44–2.89 Å
Sb ×4; neighbours 3 S at 2.43–2.56 Å
Sb ×4; neighbours 3 S at 2.44–2.55 Å
Sb ×4; neighbours 4 S at 2.41–2.90 Å
Sb ×4; neighbours 3 S at 2.43–2.51 Å
Sb ×4; neighbours 3 S at 2.43–2.51 Å
S ×4; neighbours 1 S at 2.08 Å, 4 Eu at 3.04–3.10 Å
S ×4; neighbours 2 S at 2.08 Å, 4 Eu at 3.14–3.21 Å
S ×4; neighbours 1 S at 2.08 Å, 4 Eu at 3.01–3.07 Å
S ×4; neighbours 1 Sb at 2.44 Å, 4 Eu at 2.97–3.01 Å
S ×4; neighbours 2 Sb at 2.52–2.56 Å, 1 Eu at 3.04 Å
S ×4; neighbours 2 Sb at 2.43–2.89 Å, 1 Eu at 2.99 Å
S ×4; neighbours 1 Sb at 2.46 Å, 4 Eu at 2.95–3.00 Å
S ×4; neighbours 1 Sb at 2.47 Å, 4 Eu at 2.96–3.00 Å
S ×4; neighbours 2 Sb at 2.44–2.90 Å, 1 Eu at 3.01 Å
S ×4; neighbours 2 Sb at 2.55 Å, 1 Eu at 3.06 Å
S ×4; neighbours 1 Sb at 2.41 Å, 4 Eu at 2.96–3.03 Å
S ×4; neighbours 1 Sb at 2.43 Å, 4 Eu at 2.95–3.07 Å
S ×4; neighbours 2 Sb at 2.51–2.67 Å, 2 Eu at 2.99–3.05 Å
S ×4; neighbours 1 Sb at 2.44 Å, 2 Eu at 2.93–3.04 Å
S ×4; neighbours 2 Sb at 2.51–2.68 Å, 3 Eu at 3.15–3.62 Å
S ×4; neighbours 1 Sb at 2.43 Å, 3 Eu at 3.07–3.35 Å
S ×4; neighbours 1 Sb at 2.44 Å, 4 Eu at 2.97–3.00 Å
Volume 699.8 Å³ per formula unit, formation energy -1.239 eV/atom